# Crystal structures (calculated, ±3 kJ/mol per atom)

### MgCr4O10
Space group Pm (No. 6), 15 atoms in the conventional cell
Cell: a = 3.712 Å, b = 10.677 Å, c = 5.177 Å, β = 108.48 °
Mg ×1 at 0.8983 0.0000 0.7114; neighbours 6 O at 2.00–2.29 Å
Cr ×2 at 0.9881 0.3486 0.9025; neighbours 5 O at 1.55–1.93 Å
Cr ×2 at 0.5667 0.1531 0.0843; neighbours 5 O at 1.65–1.93 Å
O ×2 at 0.5264 0.3200 0.9897; neighbours 3 Cr at 1.84–1.93 Å
O ×2 at 0.0253 0.1720 0.9891; neighbours 3 Cr at 1.92 Å, 1 Mg at 2.29 Å
O ×2 at 0.8525 0.6322 0.5900; neighbours 1 Cr at 1.55 Å
O ×2 at 0.7164 0.8727 0.4149; neighbours 1 Cr at 1.65 Å, 1 Mg at 2.00 Å
O ×1 at 0.4755 0.0000 0.8849; neighbours 2 Cr at 1.91 Å, 2 Mg at 2.04 Å
O ×1 at 0.0532 0.5000 0.0504; neighbours 2 Cr at 1.77 Å
Volume 194.6 Å³ per formula unit, formation energy -2797 kJ/mol

### MgCr4O12
Space group P1 (No. 1), 17 atoms in the conventional cell
Cell: a = 4.570 Å, b = 6.566 Å, c = 7.994 Å, α = 76.98 °, β = 89.08 °, γ = 89.86 °
Mg ×1 at 0.5561 0.5320 0.4481; neighbours 5 O at 1.99–2.15 Å
Cr ×1 at 0.9959 0.1578 0.7110; neighbours 4 O at 1.58–1.72 Å
Cr ×1 at 0.4981 0.1858 0.2009; neighbours 4 O at 1.57–1.74 Å
Cr ×1 at 0.4964 0.8128 0.7733; neighbours 4 O at 1.58–1.84 Å
Cr ×1 at 0.0004 0.8459 0.2697; neighbours 4 O at 1.62–1.82 Å
O ×1 at 0.7744 0.6839 0.2135; neighbours 1 Cr at 1.62 Å, 1 Mg at 2.15 Å
O ×1 at 0.8271 0.2986 0.5467; neighbours 1 Cr at 1.63 Å, 1 Mg at 1.99 Å
O ×1 at 0.3597 0.3376 0.3168; neighbours 1 Cr at 1.63 Å, 1 Mg at 2.04 Å
O ×1 at 0.7597 0.9876 0.8416; neighbours 2 Cr at 1.72–1.84 Å
O ×1 at 0.2589 0.0078 0.6411; neighbours 2 Cr at 1.72–1.83 Å
O ×1 at 0.6627 0.3175 0.0384; neighbours 1 Cr at 1.57 Å
O ×1 at 0.3100 0.6972 0.9345; neighbours 1 Cr at 1.58 Å
O ×1 at 0.7468 0.0271 0.3321; neighbours 2 Cr at 1.74–1.80 Å
O ×1 at 0.2440 0.0290 0.1297; neighbours 2 Cr at 1.74–1.82 Å
O ×1 at 0.6329 0.6686 0.6477; neighbours 1 Cr at 1.64 Å, 1 Mg at 2.03 Å
O ×1 at 0.2044 0.7264 0.4255; neighbours 1 Cr at 1.62 Å, 1 Mg at 2.04 Å
O ×1 at 0.1448 0.3043 0.8166; neighbours 1 Cr at 1.58 Å
Volume 233.7 Å³ per formula unit, formation energy -2819 kJ/mol

### MgCr2P2O10
Space group P1 (No. 1), 15 atoms in the conventional cell
Cell: a = 5.160 Å, b = 5.252 Å, c = 6.843 Å, α = 107.18 °, β = 107.21 °, γ = 97.93 °
Mg ×1 at 0.7630 0.6160 0.2159; neighbours 6 O at 1.95–2.31 Å
Cr ×1 at 0.5064 0.0092 0.5024; neighbours 6 O at 1.65–2.04 Å
Cr ×1 at 0.5027 0.9866 0.9953; neighbours 6 O at 1.86–1.99 Å
P ×1 at 0.1823 0.3533 0.2419; neighbours 4 O at 1.52–1.55 Å
P ×1 at 0.8389 0.6300 0.7505; neighbours 4 O at 1.51–1.56 Å
O ×1 at 0.3898 0.3291 0.1196; neighbours 1 P at 1.54 Å, 1 Cr at 1.99 Å, 1 Mg at 2.07 Å
O ×1 at 0.2452 0.2048 0.4040; neighbours 1 P at 1.52 Å, 1 Cr at 1.89 Å
O ×1 at 0.6587 0.6717 0.8987; neighbours 1 P at 1.56 Å, 1 Cr at 1.96 Å, 1 Mg at 2.19 Å
O ×1 at 0.7466 0.7474 0.5650; neighbours 1 P at 1.55 Å, 1 Cr at 2.03 Å, 1 Mg at 2.31 Å
O ×1 at 0.8112 0.3227 0.6436; neighbours 1 P at 1.53 Å, 1 Cr at 1.89 Å
O ×1 at 0.1385 0.7640 0.9013; neighbours 1 P at 1.51 Å, 1 Cr at 1.88 Å
O ×1 at 0.1885 0.6593 0.3474; neighbours 1 P at 1.55 Å, 1 Cr at 2.04 Å, 1 Mg at 2.06 Å
O ×1 at 0.8730 0.2467 0.0916; neighbours 1 P at 1.54 Å, 1 Cr at 1.99 Å, 1 Mg at 2.10 Å
O ×1 at 0.4393 0.0343 0.7279; neighbours 2 Cr at 1.65–1.86 Å
O ×1 at 0.5969 0.9312 0.2642; neighbours 2 Cr at 1.78–1.88 Å, 1 Mg at 1.95 Å
Volume 164.0 Å³ per formula unit, formation energy -3496 kJ/mol

### MgCr2P2O10
Space group Cc (No. 9), 60 atoms in the conventional cell
Cell: a = 7.009 Å, b = 11.059 Å, c = 8.634 Å, β = 113.60 °
Mg ×4 at 0.0951 0.8744 0.4554; neighbours 6 O at 2.19–2.34 Å
Cr ×4 at 0.8728 0.7543 0.7505; neighbours 6 O at 1.85–2.04 Å
Cr ×4 at 0.1211 0.5038 0.2574; neighbours 6 O at 1.68–2.08 Å
P ×4 at 0.8302 0.6243 0.4230; neighbours 4 O at 1.52–1.55 Å
P ×4 at 0.9125 0.8722 0.0854; neighbours 4 O at 1.52–1.54 Å
O ×4 at 0.6417 0.6399 0.7029; neighbours 1 P at 1.52 Å, 1 Cr at 1.96 Å, 1 Mg at 2.34 Å
O ×4 at 0.1955 0.6129 0.1578; neighbours 2 Cr at 1.68–1.88 Å
O ×4 at 0.8556 0.4890 0.0344; neighbours 1 P at 1.55 Å, 1 Cr at 2.08 Å, 1 Mg at 2.25 Å
O ×4 at 0.3078 0.6157 0.7097; neighbours 1 P at 1.53 Å, 1 Cr at 2.02 Å, 1 Mg at 2.27 Å
O ×4 at 0.8790 0.0159 0.4704; neighbours 1 P at 1.54 Å, 1 Cr at 2.00 Å, 1 Mg at 2.22 Å
O ×4 at 0.0372 0.3813 0.3270; neighbours 2 Cr at 1.68–1.85 Å
O ×4 at 0.1018 0.8670 0.8052; neighbours 1 P at 1.52 Å, 1 Cr at 1.94 Å
O ×4 at 0.9595 0.6174 0.3171; neighbours 1 P at 1.53 Å, 1 Cr at 1.90 Å
O ×4 at 0.9092 0.2609 0.0327; neighbours 1 P at 1.55 Å, 1 Cr at 2.00 Å, 1 Mg at 2.25 Å
O ×4 at 0.8307 0.7609 0.9711; neighbours 1 P at 1.54 Å, 1 Cr at 2.04 Å, 1 Mg at 2.19 Å
Volume 153.3 Å³ per formula unit, formation energy -3450 kJ/mol

### MgCr2P2O10
Space group P1 (No. 1), 15 atoms in the conventional cell
Cell: a = 5.016 Å, b = 5.282 Å, c = 7.019 Å, α = 109.56 °, β = 109.09 °, γ = 93.88 °
Mg ×1 at 0.0074 0.0048 0.5227; neighbours 6 O at 2.00–2.10 Å
Cr ×1 at 0.9991 0.5032 0.4995; neighbours 6 O at 1.70–2.02 Å
Cr ×1 at 0.0166 0.4875 0.9964; neighbours 6 O at 1.71–2.08 Å
P ×1 at 0.6449 0.8466 0.7848; neighbours 4 O at 1.51–1.56 Å
P ×1 at 0.3683 0.1487 0.2502; neighbours 4 O at 1.50–1.56 Å
O ×1 at 0.6923 0.6463 0.9001; neighbours 1 P at 1.52 Å, 1 Cr at 1.91 Å
O ×1 at 0.7660 0.7641 0.5991; neighbours 1 P at 1.56 Å, 1 Cr at 1.97 Å, 1 Mg at 2.01 Å
O ×1 at 0.3331 0.3533 0.1397; neighbours 1 P at 1.52 Å, 1 Cr at 1.90 Å
O ×1 at 0.2339 0.2322 0.4281; neighbours 1 P at 1.56 Å, 1 Cr at 1.95 Å, 1 Mg at 2.00 Å
O ×1 at 0.6976 0.1842 0.3717; neighbours 1 P at 1.56 Å, 1 Cr at 1.92 Å, 1 Mg at 2.06 Å
O ×1 at 0.2564 0.8511 0.1069; neighbours 1 P at 1.50 Å, 1 Cr at 1.95 Å
O ×1 at 0.3157 0.8211 0.6775; neighbours 1 P at 1.55 Å, 1 Cr at 1.96 Å, 1 Mg at 2.08 Å
O ×1 at 0.7710 0.1439 0.9301; neighbours 1 P at 1.51 Å, 1 Cr at 1.95 Å
O ×1 at 0.9549 0.6124 0.2906; neighbours 2 Cr at 1.70–2.08 Å, 1 Mg at 2.10 Å
O ×1 at 0.0615 0.3824 0.7518; neighbours 2 Cr at 1.71–2.02 Å, 1 Mg at 2.03 Å
Volume 162.3 Å³ per formula unit, formation energy -3449 kJ/mol

### MgCr2P2O10
Space group P1 (No. 1), 15 atoms in the conventional cell
Cell: a = 5.321 Å, b = 5.975 Å, c = 6.042 Å, α = 90.52 °, β = 92.13 °, γ = 91.80 °
Mg ×1 at 0.0074 0.3227 0.1776; neighbours 6 O at 2.03–2.26 Å
Cr ×1 at 0.7315 0.2494 0.7555; neighbours 5 O at 1.65–1.96 Å
Cr ×1 at 0.2593 0.7616 0.2430; neighbours 5 O at 1.65–1.99 Å
P ×1 at 0.4857 0.7546 0.7492; neighbours 4 O at 1.52 Å
P ×1 at 0.5081 0.2548 0.2548; neighbours 4 O at 1.52–1.54 Å
O ×1 at 0.3439 0.8285 0.9520; neighbours 1 P at 1.53 Å, 1 Cr at 1.87 Å
O ×1 at 0.6194 0.5384 0.8016; neighbours 1 P at 1.52 Å, 1 Cr at 1.87 Å
O ×1 at 0.0322 0.2799 0.8281; neighbours 1 Cr at 1.65 Å, 1 Mg at 2.13 Å
O ×1 at 0.6712 0.9450 0.6899; neighbours 1 P at 1.54 Å, 1 Cr at 1.87 Å
O ×1 at 0.3060 0.7145 0.5490; neighbours 1 P at 1.53 Å, 1 Cr at 1.88 Å
O ×1 at 0.7129 0.2985 0.4363; neighbours 1 P at 1.53 Å, 1 Cr at 1.95 Å, 1 Mg at 2.26 Å
O ×1 at 0.2875 0.0901 0.3022; neighbours 1 P at 1.54 Å, 1 Cr at 1.99 Å, 1 Mg at 2.19 Å
O ×1 at 0.9630 0.6741 0.2098; neighbours 1 Cr at 1.65 Å, 1 Mg at 2.13 Å
O ×1 at 0.3617 0.4602 0.1922; neighbours 1 P at 1.52 Å, 1 Cr at 1.92 Å, 1 Mg at 2.03 Å
O ×1 at 0.6728 0.1819 0.0672; neighbours 1 P at 1.53 Å, 1 Cr at 1.96 Å, 1 Mg at 2.03 Å
Volume 191.9 Å³ per formula unit, formation energy -3296 kJ/mol

### MgCrP2O7
Space group P-1 (No. 2), 22 atoms in the conventional cell
Cell: a = 5.385 Å, b = 6.412 Å, c = 7.378 Å, α = 80.93 °, β = 86.80 °, γ = 71.90 °
Mg ×2 at 0.3298 0.6560 0.6452; neighbours 6 O at 2.03–2.15 Å
Cr ×2 at 0.2792 0.1601 0.1769; neighbours 5 O at 2.01–2.54 Å
P ×2 at 0.1859 0.6858 0.0896; neighbours 4 O at 1.50–1.59 Å
P ×2 at 0.2244 0.1984 0.6187; neighbours 4 O at 1.50–1.59 Å
O ×2 at 0.1030 0.6886 0.8946; neighbours 1 P at 1.53 Å, 1 Cr at 2.04 Å, 1 Mg at 2.15 Å
O ×2 at 0.3036 0.8649 0.1060; neighbours 1 P at 1.50 Å, 1 Cr at 2.01 Å
O ×2 at 0.3548 0.4565 0.1738; neighbours 1 P at 1.52 Å, 1 Cr at 2.06 Å, 1 Mg at 2.09 Å
O ×2 at 0.6045 0.6525 0.4297; neighbours 1 P at 1.51 Å, 2 Mg at 2.06–2.11 Å
O ×2 at 0.0266 0.2244 0.4744; neighbours 1 P at 1.50 Å, 1 Mg at 2.03 Å, 1 Cr at 2.54 Å
O ×2 at 0.0860 0.2728 0.8043; neighbours 2 P at 1.59 Å
O ×2 at 0.6163 0.0439 0.3250; neighbours 1 P at 1.53 Å, 1 Cr at 2.04 Å, 1 Mg at 2.08 Å
Volume 119.6 Å³ per formula unit, formation energy -2822 kJ/mol

### MgCrP2O7
Space group P-1 (No. 2), 22 atoms in the conventional cell
Cell: a = 6.228 Å, b = 6.320 Å, c = 7.077 Å, α = 69.35 °, β = 75.82 °, γ = 81.34 °
Mg ×2 at 0.9366 0.2859 0.1957; neighbours 5 O at 2.00–2.11 Å
Cr ×2 at 0.6711 0.0919 0.7765; neighbours 5 O at 1.98–2.38 Å
P ×2 at 0.1644 0.2108 0.7659; neighbours 4 O at 1.50–1.57 Å
P ×2 at 0.6060 0.6385 0.6782; neighbours 4 O at 1.49–1.63 Å
O ×2 at 0.7412 0.6232 0.4552; neighbours 2 P at 1.57–1.63 Å
O ×2 at 0.0048 0.0627 0.7454; neighbours 1 P at 1.53 Å, 1 Cr at 2.02 Å, 1 Mg at 2.08 Å
O ×2 at 0.6221 0.2541 0.3494; neighbours 1 P at 1.51 Å, 1 Mg at 2.00 Å
O ×2 at 0.3868 0.6037 0.1859; neighbours 1 P at 1.49 Å, 1 Cr at 2.00 Å
O ×2 at 0.9497 0.6302 0.1156; neighbours 1 P at 1.52 Å, 2 Mg at 2.04–2.06 Å
O ×2 at 0.6531 0.9415 0.1393; neighbours 1 P at 1.50 Å, 2 Cr at 1.98–2.38 Å
O ×2 at 0.2525 0.2175 0.2710; neighbours 1 P at 1.54 Å, 1 Cr at 2.07 Å, 1 Mg at 2.11 Å
Volume 126.1 Å³ per formula unit, formation energy -2788 kJ/mol

* * *

# Crystal structures (±0.03 eV/atom)

### MgCrP2O7
Space group P1 (No. 1), 11 atoms in the conventional cell
Cell: a = 5.059 Å, b = 5.514 Å, c = 5.668 Å, α = 74.28 °, β = 72.47 °, γ = 82.51 °
Mg ×1 at 0.1226 0.1862 0.4911; neighbours 5 O at 1.93–2.22 Å
Cr ×1 at 0.9573 0.0458 0.0795; neighbours 5 O at 2.03–2.21 Å
P ×1 at 0.4262 0.6832 0.2946; neighbours 4 O at 1.49–1.64 Å
P ×1 at 0.5786 0.2821 0.6535; neighbours 4 O at 1.51–1.59 Å
O ×1 at 0.7542 0.2052 0.4130; neighbours 1 P at 1.52 Å, 1 Mg at 2.02 Å, 1 Cr at 2.21 Å
O ×1 at 0.2088 0.9045 0.3269; neighbours 1 P at 1.54 Å, 1 Mg at 1.96 Å, 1 Cr at 2.10 Å
O ×1 at 0.7008 0.7674 0.1192; neighbours 1 P at 1.49 Å, 1 Cr at 2.06 Å
O ×1 at 0.7734 0.2624 0.8150; neighbours 1 P at 1.51 Å, 1 Cr at 2.03 Å, 1 Mg at 2.22 Å
O ×1 at 0.4760 0.5711 0.5770; neighbours 2 P at 1.59–1.64 Å
O ×1 at 0.3151 0.1361 0.7689; neighbours 1 P at 1.52 Å, 1 Mg at 2.03 Å, 1 Cr at 2.11 Å
O ×1 at 0.2981 0.4776 0.2452; neighbours 1 P at 1.50 Å, 1 Mg at 1.93 Å
Volume 144.9 Å³ per formula unit, formation energy -2.509 eV/atom

---

### SrMgCrP2O8
Space group P-1 (No. 2), 26 atoms in the conventional cell
Cell: a = 5.605 Å, b = 6.575 Å, c = 9.205 Å, α = 109.52 °, β = 101.91 °, γ = 98.63 °
Sr ×2 at 0.2636 0.7966 0.0576; neighbours 8 O at 2.49–2.87 Å
Mg ×2 at 0.0031 0.4185 0.6496; neighbours 6 O at 2.04–2.43 Å
Cr ×2 at 0.6407 0.8526 0.5466; neighbours 6 O at 1.98–2.50 Å
P ×2 at 0.3846 0.4218 0.2377; neighbours 4 O at 1.52–1.56 Å
P ×2 at 0.8395 0.0237 0.2955; neighbours 4 O at 1.51–1.57 Å
O ×2 at 0.8393 0.5556 0.8796; neighbours 1 P at 1.54 Å, 1 Mg at 2.43 Å, 2 Sr at 2.53–2.58 Å
O ×2 at 0.6379 0.4780 0.2038; neighbours 1 P at 1.53 Å, 1 Mg at 2.05 Å, 1 Sr at 2.70 Å
O ×2 at 0.6601 0.8097 0.7573; neighbours 1 P at 1.52 Å, 1 Cr at 2.03 Å, 1 Sr at 2.49 Å
O ×2 at 0.9553 0.1088 0.6788; neighbours 1 P at 1.57 Å, 1 Cr at 2.07 Å, 1 Mg at 2.13 Å, 1 Sr at 2.87 Å
O ×2 at 0.0406 0.7283 0.5946; neighbours 1 P at 1.56 Å, 2 Mg at 2.07–2.25 Å, 1 Cr at 2.50 Å
O ×2 at 0.2525 0.0106 0.8787; neighbours 1 P at 1.51 Å, 2 Sr at 2.50–2.67 Å
O ×2 at 0.3710 0.5874 0.4006; neighbours 1 P at 1.56 Å, 1 Cr at 1.98 Å, 1 Mg at 2.04 Å
O ×2 at 0.6199 0.9333 0.3510; neighbours 1 P at 1.54 Å, 2 Cr at 2.03–2.30 Å, 1 Sr at 2.78 Å
Volume 152.0 Å³ per formula unit, formation energy -2.869 eV/atom

---

### MgCrTiP3O12
Space group R3c (No. 161), 108 atoms in the conventional cell
Cell: a = 8.471 Å, c = 20.372 Å
Mg ×6 at 0.0000 0.0000 0.9985; neighbours 6 O at 2.12 Å
Ti ×6 at 0.0000 0.0000 0.1441; neighbours 6 O at 1.85–2.04 Å
Cr ×6 at 0.0000 0.0000 0.3588; neighbours 6 O at 1.91–1.99 Å
P ×18 at 0.0388 0.6664 0.4176; neighbours 4 O at 1.49–1.54 Å
O ×18 at 0.1908 0.9923 0.3113; neighbours 1 P at 1.49 Å, 1 Cr at 1.91 Å
O ×18 at 0.8495 0.4955 0.4079; neighbours 1 P at 1.54 Å, 1 Ti at 2.04 Å, 1 Mg at 2.13 Å
O ×18 at 0.0146 0.8332 0.4239; neighbours 1 P at 1.53 Å, 1 Cr at 1.99 Å, 1 Mg at 2.12 Å
O ×18 at 0.8131 0.8075 0.1888; neighbours 1 P at 1.54 Å, 1 Ti at 1.85 Å
Volume 211.0 Å³ per formula unit, formation energy -2.757 eV/atom